## Crystal structures (calculated, machine-learned potential, ±1.5 kcal/mol per atom)

GaSi3
Space group Fm-3m (No. 225), 16 atoms in the conventional cell
Cell: a = 6.289 Å
Ga ×4 at 0.0000 0.5000 0.0000
Si ×8 at 0.7500 0.2500 0.2500
Si ×4 at 0.5000 0.0000 0.5000
Volume 62.2 Å³ per formula unit, formation energy 51 kcal/mol
Same arrangement of atoms: GaAs3

---

Sr2GaSi
Space group Amm2 (No. 38), 8 atoms in the conventional cell
Cell: a = 4.228 Å, b = 4.685 Å, c = 11.700 Å
Sr ×2 at 0.5000 0.5000 0.1394
Sr ×2 at 0.0000 0.0000 0.3581
Ga ×2 at 0.5000 0.5000 0.4370
Si ×2 at 0.0000 0.0000 0.0655
Volume 115.9 Å³ per formula unit, formation energy −45 kcal/mol

---

SrGaSi
Space group P-6m2 (No. 187), 3 atoms in the conventional cell
Cell: a = 4.183 Å, c = 4.669 Å
Sr ×1 at 0.6667 0.3333 0.0000
Ga ×1 at 0.0000 0.0000 0.5000
Si ×1 at 0.3333 0.6667 0.5000
Volume 70.7 Å³ per formula unit, formation energy −34 kcal/mol
Same arrangement of atoms: BaAlSn, BaPtSb, BaAlGe

---

U3Ga2Si3
Space group I4cm (No. 108), 32 atoms in the conventional cell
Cell: a = 7.596 Å, c = 10.882 Å
U ×8 at 0.1590 0.3410 0.0202
U ×4 at 0.5000 0.5000 0.2519
Ga ×8 at 0.1412 0.3588 0.3290
Si ×8 at 0.3550 0.1450 0.2039
Si ×4 at 0.0000 0.0000 0.0019
Volume 157.0 Å³ per formula unit, formation energy −83 kcal/mol
Same arrangement of atoms: U3Ga2Ge3, Tm3Ga2Ge3, U3Al2Si3, U3Al2Ge3


## Crystal structures (±5 kJ/mol per atom)

### SmGa
Space group Cmcm (No. 63), 8 atoms in the conventional cell
Cell: a = 4.337 Å, b = 11.058 Å, c = 4.140 Å
Sm ×4 at 0.5000 0.1417 0.2500
Ga ×4 at 0.5000 0.4275 0.2500
Volume 49.6 Å³ per formula unit, formation energy -136 kJ/mol

### SmGa6
Space group P4/nbm (No. 125), 14 atoms in the conventional cell, origin choice 2
Cell: a = 5.922 Å, c = 7.566 Å
Sm ×2 at 0.2500 0.7500 0.0000
Ga ×4 at 0.2500 0.2500 0.1608
Ga ×8 at 0.5657 0.4343 0.3512
Volume 132.6 Å³ per formula unit, formation energy -278 kJ/mol

### Sm5Ga3
Space group P4/ncc (No. 130), 32 atoms in the conventional cell, origin choice 2
Cell: a = 7.739 Å, c = 14.081 Å
Sm ×16 at 0.5891 0.0694 0.8988
Sm ×4 at 0.7500 0.7500 0.2297
Ga ×8 at 0.1294 0.6294 0.7500
Ga ×4 at 0.2500 0.2500 0.9957
Volume 210.8 Å³ per formula unit, formation energy -429 kJ/mol

### Sm3Ga
Space group Pm-3m (No. 221), 4 atoms in the conventional cell
Cell: a = 4.714 Å
Sm ×3 at 0.5000 0.5000 0.0000
Ga ×1 at 0.0000 0.0000 0.0000
Volume 104.8 Å³ per formula unit, formation energy -127 kJ/mol